Crystal structures (calculated, from a machine-learned potential, ±0.05 eV/atom)

LiPmGa2
Space group Fm-3m (No. 225), 16 atoms in the conventional cell
Cell: a = 6.840 Å
Li ×4 at 0.5000 0.5000 0.5000; neighbours 8 Ga at 2.96 Å, 6 Pm at 3.42 Å
Pm ×4 at 0.0000 0.5000 0.5000; neighbours 8 Ga at 2.96 Å, 6 Li at 3.42 Å, 12 Pm at 4.84 Å
Ga ×8 at 0.7500 0.7500 0.2500; neighbours 4 Pm at 2.96 Å, 4 Li at 2.96 Å
Volume 80.0 Å³ per formula unit, formation energy -0.480 eV/atom

LiPr2Ga
Space group Fm-3m (No. 225), 16 atoms in the conventional cell
Cell: a = 7.374 Å
Li ×4 at 0.5000 0.5000 0.5000; neighbours 8 Pr at 3.19 Å
Pr ×8 at 0.2500 0.7500 0.7500; neighbours 4 Ga at 3.19 Å, 4 Li at 3.19 Å, 6 Pr at 3.69 Å
Ga ×4 at 0.0000 0.0000 0.0000; neighbours 8 Pr at 3.19 Å
Volume 100.2 Å³ per formula unit, formation energy -0.328 eV/atom
Same arrangement of atoms: LiPm2Si, Sc2MnSi, MgY2Cd, Sc2PtZn

Li2PtGa
Space group F-43m (No. 216), 16 atoms in the conventional cell
Cell: a = 5.985 Å
Li ×4 at 0.7500 0.2500 0.7500; neighbours 4 Ga at 2.59 Å, 4 Li at 2.59 Å, 6 Pt at 2.99 Å
Li ×4 at 0.5000 0.5000 0.5000; neighbours 4 Pt at 2.59 Å, 4 Li at 2.59 Å, 6 Ga at 2.99 Å
Ga ×4 at 0.0000 0.0000 0.0000; neighbours 10 Li at 2.59–2.99 Å, 4 Pt at 2.59 Å
Pt ×4 at 0.7500 0.7500 0.7500; neighbours 10 Li at 2.59–2.99 Å, 4 Ga at 2.59 Å
Volume 53.6 Å³ per formula unit, formation energy -0.606 eV/atom
Same arrangement of atoms: Li2AgPb, Mn2CoSi, MnNi2Sb, Li2MgAg

LiPtGa2
Space group Fm-3m (No. 225), 16 atoms in the conventional cell
Cell: a = 6.058 Å
Li ×4 at 0.5000 0.5000 0.5000; neighbours 8 Ga at 2.62 Å, 6 Pt at 3.03 Å
Ga ×8 at 0.2500 0.2500 0.2500; neighbours 4 Pt at 2.62 Å, 4 Li at 2.62 Å, 6 Ga at 3.03 Å
Pt ×4 at 0.5000 0.0000 0.5000; neighbours 8 Ga at 2.62 Å, 6 Li at 3.03 Å
Volume 55.6 Å³ per formula unit, formation energy -0.646 eV/atom
Same arrangement of atoms: Ti2TcAl, MgTaOs2, CrNi2In, YbDyPd2